# Crystal structures (calculated, from a machine-learned potential, ±0.05 eV/atom)

### Na4MgV4O10
Space group P1 (No. 1), 19 atoms in the conventional cell
Cell: a = 5.510 Å, b = 5.552 Å, c = 8.000 Å, α = 107.62 °, β = 107.06 °, γ = 92.07 °
Na ×1 at 0.4819 0.0250 0.1769; neighbours 7 O at 2.18–2.56 Å
Na ×1 at 0.3785 0.9287 0.7733; neighbours 7 O at 2.40–2.72 Å
Na ×1 at 0.1072 0.6722 0.2182; neighbours 7 O at 2.28–2.75 Å
Na ×1 at 0.8866 0.3678 0.7952; neighbours 7 O at 2.32–2.73 Å
Mg ×1 at 0.8924 0.2807 0.3039; neighbours 4 O at 1.86–1.96 Å
V ×1 at 0.9818 0.9851 0.9873; neighbours 6 O at 1.82–2.25 Å
V ×1 at 0.4810 0.5033 0.0029; neighbours 6 O at 1.96–2.18 Å
V ×1 at 0.3738 0.3746 0.5177; neighbours 4 O at 1.70–2.01 Å, 1 V at 2.72 Å
V ×1 at 0.7593 0.6846 0.5068; neighbours 4 O at 1.71–1.98 Å, 1 V at 2.72 Å
O ×1 at 0.7355 0.7779 0.0095; neighbours 2 V at 1.83–2.01 Å, 4 Na at 2.40–2.73 Å
O ×1 at 0.7438 0.2839 0.0569; neighbours 1 Mg at 1.91 Å, 2 V at 1.96–2.19 Å, 4 Na at 2.56–2.72 Å
O ×1 at 0.1996 0.7208 0.9556; neighbours 2 V at 1.93–2.02 Å, 4 Na at 2.19–2.49 Å
O ×1 at 0.2119 0.2331 0.9938; neighbours 2 V at 1.82–2.04 Å, 4 Na at 2.33–2.75 Å
O ×1 at 0.1715 0.1051 0.2950; neighbours 1 Mg at 1.86 Å, 2 V at 1.94–2.25 Å, 2 Na at 2.18–2.28 Å
O ×1 at 0.8040 0.9186 0.7171; neighbours 2 V at 1.73–2.00 Å, 2 Na at 2.37–2.51 Å
O ×1 at 0.5790 0.7024 0.2985; neighbours 2 V at 1.71–2.18 Å, 2 Na at 2.29–2.47 Å
O ×1 at 0.4124 0.3338 0.7254; neighbours 2 V at 1.70–2.04 Å, 2 Na at 2.40–2.49 Å
O ×1 at 0.6892 0.3285 0.4685; neighbours 2 V at 1.90 Å, 1 Mg at 1.93 Å, 2 Na at 2.35–2.46 Å
O ×1 at 0.0967 0.5984 0.4863; neighbours 1 Mg at 1.96 Å, 2 V at 1.98–2.01 Å, 2 Na at 2.32–2.49 Å
Volume 220.9 Å³ per formula unit, formation energy -2.225 eV/atom

### KCeCPO7
Space group P2_1 (No. 4), 22 atoms in the conventional cell
Cell: a = 4.340 Å, b = 6.903 Å, c = 10.220 Å, β = 91.59 °
K ×2 at 0.6523 0.1854 0.3532; neighbours 9 O at 2.60–3.36 Å
Ce ×2 at 0.2663 0.7219 0.1649; neighbours 8 O at 2.21–2.54 Å
P ×2 at 0.1415 0.2212 0.0878; neighbours 4 O at 1.53 Å
C ×2 at 0.9306 0.7470 0.3991; neighbours 3 O at 1.23–1.32 Å
O ×2 at 0.1789 0.2725 0.4924; neighbours 1 C at 1.23 Å, 3 K at 2.60–3.33 Å
O ×2 at 0.2226 0.7063 0.3842; neighbours 1 C at 1.31 Å, 1 Ce at 2.26 Å, 1 K at 2.73 Å
O ×2 at 0.7807 0.7620 0.2857; neighbours 1 C at 1.32 Å, 2 Ce at 2.49–2.54 Å, 1 K at 3.06 Å
O ×2 at 0.2461 0.4014 0.1648; neighbours 1 P at 1.53 Å, 1 Ce at 2.21 Å, 1 K at 2.98 Å
O ×2 at 0.2389 0.0430 0.1689; neighbours 1 P at 1.54 Å, 1 Ce at 2.22 Å, 2 K at 2.75–3.36 Å
O ×2 at 0.7408 0.7147 0.0528; neighbours 1 P at 1.54 Å, 2 Ce at 2.38–2.52 Å
O ×2 at 0.7930 0.2234 0.0636; neighbours 1 P at 1.53 Å, 1 Ce at 2.34 Å, 1 K at 3.05 Å
Volume 153.0 Å³ per formula unit, formation energy -2.597 eV/atom

### Sr2Cu2FeO7
Space group Ima2 (No. 46), 48 atoms in the conventional cell
Cell: a = 24.461 Å, b = 5.137 Å, c = 5.111 Å
Sr ×8 at 0.6465 0.5036 0.9772; neighbours 9 O at 2.51–2.78 Å
Fe ×4 at 0.7500 0.0740 0.0325; neighbours 4 O at 1.76–1.86 Å
Cu ×8 at 0.5595 0.4986 0.4778; neighbours 4 O at 1.85 Å
O ×4 at 0.7500 0.4096 0.8956; neighbours 2 Fe at 1.86 Å, 2 Sr at 2.61 Å
O ×8 at 0.5745 0.7498 0.7283; neighbours 2 Cu at 1.85 Å, 2 Sr at 2.51 Å
O ×8 at 0.5757 0.2502 0.2277; neighbours 2 Cu at 1.85 Å, 2 Sr at 2.51 Å
O ×8 at 0.6815 0.9888 0.9742; neighbours 1 Fe at 1.76 Å, 4 Sr at 2.64–2.78 Å
Volume 160.6 Å³ per formula unit, formation energy -1.508 eV/atom

### Li3CoCPO7
Space group P2_1/c (No. 14), 52 atoms in the conventional cell
Cell: a = 9.224 Å, b = 6.025 Å, c = 9.734 Å, β = 102.34 °
Li ×4 at 0.3935 0.6119 0.4297; neighbours 4 O at 1.85–1.98 Å
Li ×4 at 0.2194 0.9990 0.1499; neighbours 5 O at 1.98–2.35 Å
Li ×4 at 0.0973 0.2625 0.4177; neighbours 4 O at 1.92–2.01 Å
Co ×4 at 0.2278 0.5041 0.1468; neighbours 5 O at 2.02–2.12 Å
P ×4 at 0.0958 0.7559 0.3663; neighbours 4 O at 1.53–1.55 Å
C ×4 at 0.4815 0.2581 0.2876; neighbours 3 O at 1.25–1.30 Å
O ×4 at 0.4693 0.3162 0.4080; neighbours 1 C at 1.25 Å, 2 Li at 1.85–1.94 Å
O ×4 at 0.3890 0.7176 0.2397; neighbours 1 C at 1.30 Å, 2 Li at 1.95–2.35 Å, 1 Co at 2.03 Å
O ×4 at 0.3668 0.2419 0.1846; neighbours 1 C at 1.30 Å, 1 Li at 1.98 Å, 1 Co at 2.02 Å
O ×4 at 0.1749 0.9663 0.4330; neighbours 1 P at 1.54 Å, 1 Li at 1.92 Å, 1 Co at 2.04 Å
O ×4 at 0.1839 0.5538 0.4344; neighbours 1 P at 1.53 Å, 3 Li at 1.92–2.08 Å
O ×4 at 0.0655 0.2497 0.1155; neighbours 1 P at 1.54 Å, 2 Li at 2.01–2.05 Å, 1 Co at 2.12 Å
O ×4 at 0.0942 0.7517 0.2066; neighbours 1 P at 1.55 Å, 2 Li at 1.92–2.03 Å, 1 Co at 2.10 Å
Volume 132.1 Å³ per formula unit, formation energy -2.194 eV/atom

### TiHPO5
Space group P2_1 (No. 4), 32 atoms in the conventional cell
Cell: a = 7.340 Å, b = 6.967 Å, c = 7.398 Å, β = 117.42 °
Ti ×2 at 0.7802 0.7268 0.0253; neighbours 6 O at 1.79–2.33 Å
Ti ×2 at 0.7801 0.2247 0.5275; neighbours 6 O at 1.78–2.33 Å
P ×2 at 0.5000 0.3557 0.7506; neighbours 4 O at 1.53 Å
P ×2 at 0.0009 0.1188 0.2509; neighbours 4 O at 1.52 Å
H ×2 at 0.4453 0.4601 0.3042; neighbours 1 O at 0.98 Å
H ×2 at 0.4324 0.9416 0.8126; neighbours 1 O at 0.98 Å
O ×2 at 0.5018 0.3615 0.2491; neighbours 2 H at 0.98 Å, 2 Ti at 2.33 Å
O ×2 at 0.4080 0.2265 0.8547; neighbours 1 P at 1.53 Å, 1 Ti at 1.96 Å
O ×2 at 0.0001 0.6472 0.2487; neighbours 2 Ti at 1.78 Å
O ×2 at 0.3345 0.9815 0.0878; neighbours 1 P at 1.53 Å, 1 Ti at 1.92 Å
O ×2 at 0.6644 0.9815 0.4119; neighbours 1 P at 1.53 Å, 1 Ti at 1.91 Å
O ×2 at 0.5910 0.2231 0.6480; neighbours 1 P at 1.53 Å, 1 Ti at 1.96 Å
O ×2 at 0.8338 0.9934 0.0887; neighbours 1 P at 1.53 Å, 1 Ti at 1.91 Å
O ×2 at 0.0967 0.7458 0.6496; neighbours 1 P at 1.52 Å, 1 Ti at 1.91 Å
O ×2 at 0.0987 0.2476 0.1529; neighbours 1 P at 1.53 Å, 1 Ti at 1.90 Å
O ×2 at 0.1682 0.9919 0.4111; neighbours 1 P at 1.53 Å, 1 Ti at 1.91 Å
Volume 84.0 Å³ per formula unit, formation energy -2.571 eV/atom

### MgZn2Fe2O6
Space group R-3 (No. 148), 33 atoms in the conventional cell
Cell: a = 5.141 Å, c = 14.835 Å
Mg ×3 at 0.0000 0.0000 0.0000; neighbours 6 O at 2.05 Å
Zn ×6 at 0.3333 0.6667 0.0547; neighbours 3 O at 1.94 Å
Fe ×6 at 0.0000 0.0000 0.1808; neighbours 6 O at 1.95–2.12 Å
O ×18 at 0.9734 0.6771 0.0862; neighbours 1 Zn at 1.94 Å, 2 Fe at 1.95–2.12 Å, 1 Mg at 2.05 Å
Volume 113.2 Å³ per formula unit, formation energy -1.934 eV/atom

### Ba2CuLu2PtO8
Space group Pnma (No. 62), 56 atoms in the conventional cell
Cell: a = 13.046 Å, b = 5.605 Å, c = 10.207 Å
Ba ×4 at 0.9229 0.2500 0.4082; neighbours 12 O at 2.79–3.32 Å
Ba ×4 at 0.7056 0.2500 0.6862; neighbours 11 O at 2.61–3.14 Å
Lu ×4 at 0.9180 0.2500 0.0146; neighbours 7 O at 2.22–2.36 Å
Lu ×4 at 0.6410 0.2500 0.3136; neighbours 7 O at 2.19–2.42 Å
Cu ×4 at 0.9595 0.2500 0.7338; neighbours 5 O at 1.96–2.12 Å
Pt ×4 at 0.6950 0.2500 0.0339; neighbours 6 O at 2.01–2.05 Å
O ×4 at 0.7973 0.2500 0.1863; neighbours 1 Pt at 2.05 Å, 2 Lu at 2.36–2.42 Å, 3 Ba at 2.79 Å
O ×8 at 0.7150 0.5095 0.4436; neighbours 1 Pt at 2.01 Å, 2 Lu at 2.19–2.31 Å, 3 Ba at 2.87–3.13 Å
O ×8 at 0.6145 0.0085 0.1396; neighbours 1 Cu at 1.99 Å, 1 Pt at 2.03 Å, 1 Lu at 2.26 Å, 3 Ba at 2.80–2.88 Å
O ×8 at 0.5077 0.5054 0.3646; neighbours 1 Cu at 1.96 Å, 3 Lu at 2.22–2.31 Å, 2 Ba at 3.14–3.32 Å
O ×4 at 0.0881 0.2500 0.6073; neighbours 1 Pt at 2.01 Å, 1 Cu at 2.12 Å, 4 Ba at 2.61–2.96 Å
Volume 186.6 Å³ per formula unit, formation energy -2.622 eV/atom

### Ni3Y2O9
Space group Pnma (No. 62), 56 atoms in the conventional cell
Cell: a = 15.472 Å, b = 7.329 Å, c = 5.147 Å
Y ×4 at 0.5113 0.7500 0.0047; neighbours 12 O at 2.22–3.12 Å
Y ×4 at 0.1826 0.7500 0.0185; neighbours 10 O at 2.23–2.97 Å
Ni ×8 at 0.8315 0.5049 0.4916; neighbours 6 O at 1.88–1.92 Å
Ni ×4 at 0.5000 0.5000 0.5000; neighbours 6 O at 1.87–1.91 Å
O ×8 at 0.9055 0.0546 0.7754; neighbours 2 Ni at 1.91 Å, 3 Y at 2.24–3.12 Å
O ×8 at 0.5642 0.0274 0.8064; neighbours 2 Ni at 1.87 Å, 2 Y at 2.23–2.42 Å
O ×8 at 0.2322 0.0509 0.8121; neighbours 2 Ni at 1.88 Å, 2 Y at 2.48–2.57 Å
O ×4 at 0.8421 0.2500 0.4086; neighbours 2 Ni at 1.92 Å, 3 Y at 2.23–2.97 Å
O ×4 at 0.4879 0.2500 0.4269; neighbours 2 Ni at 1.88 Å, 3 Y at 2.22–2.93 Å
O ×4 at 0.1708 0.2500 0.4021; neighbours 2 Ni at 1.88 Å, 2 Y at 2.35–2.87 Å
Volume 145.9 Å³ per formula unit, formation energy -1.782 eV/atom


# Crystal structures (±1.2 kcal/mol per atom)

### LiBa2HoRuO6
Space group Cm (No. 8), 22 atoms in the conventional cell
Cell: a = 10.025 Å, b = 5.807 Å, c = 6.306 Å, β = 123.28 °
Ba ×2 at 0.7501 0.5000 0.7597; neighbours 12 O at 2.87–3.40 Å
Ba ×2 at 0.7110 0.0000 0.1398; neighbours 9 O at 2.55–3.04 Å
Li ×2 at 0.8646 0.0000 0.6171; neighbours 3 O at 1.81 Å
Ho ×2 at 0.4990 0.0000 0.4926; neighbours 6 O at 2.18–2.30 Å
Ru ×2 at 0.5145 0.5000 0.0363; neighbours 6 O at 1.90–2.14 Å
O ×4 at 0.0161 0.7641 0.2632; neighbours 1 Ru at 1.97 Å, 1 Ho at 2.18 Å, 4 Ba at 2.91–3.20 Å
O ×4 at 0.9973 0.7572 0.7680; neighbours 1 Li at 1.81 Å, 1 Ru at 2.14 Å, 1 Ho at 2.30 Å, 3 Ba at 2.61–2.93 Å
O ×2 at 0.2693 0.5000 0.7934; neighbours 1 Li at 1.82 Å, 1 Ru at 2.06 Å, 1 Ho at 2.30 Å, 3 Ba at 2.55–2.91 Å
O ×2 at 0.2406 0.0000 0.2130; neighbours 1 Ru at 1.90 Å, 1 Ho at 2.19 Å, 4 Ba at 2.91–3.40 Å
Volume 153.5 Å³ per formula unit, formation energy -639 kcal/mol

### NaBa6NdSi4O16
Space group P2_1 (No. 4), 56 atoms in the conventional cell
Cell: a = 5.705 Å, b = 7.327 Å, c = 19.893 Å, β = 90.52 °
Ba ×2 at 0.5015 0.3304 0.0292; neighbours 9 O at 2.64–3.09 Å
Ba ×2 at 0.5050 0.9902 0.1706; neighbours 10 O at 2.54–3.02 Å
Ba ×2 at 0.0020 0.3376 0.2401; neighbours 10 O at 2.70–3.52 Å
Ba ×2 at 0.0019 0.6793 0.0857; neighbours 10 O at 2.52–3.20 Å
Ba ×2 at 0.0126 0.0044 0.4134; neighbours 11 O at 2.58–3.40 Å
Ba ×2 at 0.4848 0.1773 0.6698; neighbours 10 O at 2.58–3.15 Å
Na ×2 at 0.9907 0.3385 0.7465; neighbours 6 O at 2.27–2.43 Å
Nd ×2 at 0.4820 0.3405 0.4761; neighbours 8 O at 2.37–2.76 Å
Si ×2 at 0.9818 0.0591 0.5775; neighbours 4 O at 1.61–1.67 Å
Si ×2 at 0.0028 0.1147 0.0882; neighbours 4 O at 1.62–1.64 Å
Si ×2 at 0.5049 0.5572 0.1719; neighbours 4 O at 1.61–1.65 Å
Si ×2 at 0.5150 0.1188 0.3416; neighbours 4 O at 1.61–1.69 Å
O ×2 at 0.2363 0.1025 0.5408; neighbours 1 Si at 1.66 Å, 2 Nd at 2.53–2.59 Å, 3 Ba at 2.92–3.40 Å
O ×2 at 0.2402 0.6648 0.4613; neighbours 1 Si at 1.67 Å, 2 Nd at 2.38–2.76 Å, 3 Ba at 2.96–3.12 Å
O ×2 at 0.5481 0.3343 0.3585; neighbours 1 Si at 1.62 Å, 1 Nd at 2.37 Å, 2 Ba at 2.58–3.52 Å
O ×2 at 0.0868 0.3470 0.4343; neighbours 1 Si at 1.62 Å, 1 Nd at 2.40 Å, 2 Ba at 2.58–3.30 Å
O ×2 at 0.5087 0.3369 0.1735; neighbours 1 Si at 1.61 Å, 4 Ba at 2.54–3.19 Å
O ×2 at 0.5105 0.0252 0.4193; neighbours 1 Si at 1.69 Å, 2 Nd at 2.48–2.58 Å, 3 Ba at 2.85–3.10 Å
O ×2 at 0.2323 0.0346 0.0496; neighbours 1 Si at 1.63 Å, 5 Ba at 2.66–3.18 Å
O ×2 at 0.2309 0.5334 0.9494; neighbours 1 Si at 1.64 Å, 5 Ba at 2.66–3.20 Å
O ×2 at 0.2747 0.0589 0.3043; neighbours 1 Si at 1.61 Å, 1 Na at 2.43 Å, 4 Ba at 2.68–3.15 Å
O ×2 at 0.2639 0.5320 0.6972; neighbours 1 Si at 1.62 Å, 1 Na at 2.33 Å, 4 Ba at 2.70–2.98 Å
O ×2 at 0.2766 0.6386 0.2106; neighbours 1 Si at 1.63 Å, 1 Na at 2.28 Å, 4 Ba at 2.74–3.00 Å
O ×2 at 0.2631 0.1411 0.7908; neighbours 1 Si at 1.63 Å, 1 Na at 2.29 Å, 4 Ba at 2.74–2.98 Å
O ×2 at 0.4995 0.6428 0.0954; neighbours 1 Si at 1.65 Å, 5 Ba at 2.64–2.95 Å
O ×2 at 0.9922 0.1364 0.6531; neighbours 1 Si at 1.61 Å, 1 Na at 2.38 Å, 4 Ba at 2.84–3.05 Å
O ×2 at 0.0023 0.3355 0.0885; neighbours 1 Si at 1.62 Å, 4 Ba at 2.52–3.09 Å
O ×2 at 0.0070 0.0317 0.1644; neighbours 1 Si at 1.63 Å, 1 Na at 2.27 Å, 4 Ba at 2.70–3.02 Å
Volume 415.7 Å³ per formula unit, formation energy -2168 kcal/mol

### KMg14Ni
Space group Amm2 (No. 38), 32 atoms in the conventional cell
Cell: a = 10.297 Å, b = 6.310 Å, c = 11.379 Å
K ×2 at 0.5000 0.0000 0.6904; neighbours 2 Ni at 3.22 Å, 14 Mg at 3.22–4.10 Å
Mg ×2 at 0.0000 0.5000 0.6693; neighbours 12 Mg at 3.16–3.39 Å
Mg ×2 at 0.0000 0.0000 0.6636; neighbours 12 Mg at 3.09–3.31 Å
Mg ×4 at 0.5000 0.7397 0.4425; neighbours 1 Ni at 2.67 Å, 8 Mg at 3.02–3.37 Å, 2 K at 3.24–3.26 Å
Mg ×4 at 0.0000 0.7569 0.4174; neighbours 12 Mg at 3.03–3.52 Å
Mg ×8 at 0.2490 0.7419 0.5791; neighbours 10 Mg at 3.02–3.43 Å, 1 Ni at 3.07 Å, 1 K at 3.31 Å
Mg ×4 at 0.2863 0.0000 0.3162; neighbours 1 Ni at 3.01 Å, 11 Mg at 3.10–3.52 Å, 2 K at 4.10 Å
Mg ×4 at 0.2319 0.5000 0.3359; neighbours 11 Mg at 3.03–3.37 Å, 1 K at 3.22 Å
Ni ×2 at 0.5000 0.5000 0.6359; neighbours 8 Mg at 2.67–3.07 Å, 2 K at 3.22 Å
Volume 369.6 Å³ per formula unit, formation energy 48 kcal/mol

### NaTaO3
Space group Cmcm (No. 63), 40 atoms in the conventional cell
Cell: a = 7.698 Å, b = 7.781 Å, c = 7.794 Å
Na ×4 at 0.5000 0.5112 0.2500; neighbours 10 O at 2.37–2.99 Å
Na ×4 at 0.5000 0.0036 0.2500; neighbours 10 O at 2.51–2.91 Å
Ta ×8 at 0.7500 0.2500 0.5000; neighbours 6 O at 1.97 Å
O ×8 at 0.7097 0.7434 0.2500; neighbours 2 Ta at 1.97 Å, 3 Na at 2.42–2.91 Å
O ×8 at 0.5000 0.2920 0.0393; neighbours 2 Ta at 1.98 Å, 3 Na at 2.37–2.78 Å
O ×8 at 0.2940 0.0000 0.5000; neighbours 2 Ta at 1.97 Å, 4 Na at 2.51–2.99 Å
Volume 58.4 Å³ per formula unit, formation energy -334 kcal/mol